Crystal structures (calculated, ±0.7 kcal/mol per atom)

### Gd7Br3O18
Space group P1 (No. 1), 56 atoms in the conventional cell
Cell: a = 3.676 Å, b = 16.152 Å, c = 16.705 Å, α = 112.19 °, β = 93.01 °, γ = 96.12 °
Gd ×1; neighbours 6 O at 2.27–2.71 Å, 3 Br at 2.88–3.16 Å
Gd ×1; neighbours 6 O at 2.27–2.72 Å, 3 Br at 2.87–3.15 Å
Gd ×1; neighbours 6 O at 2.21–2.47 Å
Gd ×1; neighbours 6 O at 2.19–2.53 Å
Gd ×1; neighbours 7 O at 2.24–3.23 Å, 3 Br at 2.91–3.02 Å
Gd ×1; neighbours 6 O at 2.25–2.47 Å, 3 Br at 2.91–3.01 Å
Gd ×1; neighbours 8 O at 2.27–2.52 Å
Gd ×1; neighbours 8 O at 2.27–2.50 Å
Gd ×1; neighbours 9 O at 2.18–2.82 Å
Gd ×1; neighbours 9 O at 2.19–2.79 Å
Gd ×1; neighbours 9 O at 2.18–3.21 Å
Gd ×1; neighbours 9 O at 2.15–3.18 Å
Gd ×1; neighbours 8 O at 2.15–2.55 Å
Gd ×1; neighbours 8 O at 2.15–2.58 Å
Br ×1; neighbours 2 O at 1.96–2.19 Å
Br ×1; neighbours 2 O at 1.95–2.08 Å
Br ×1; neighbours 3 Gd at 2.91–3.02 Å
Br ×1; neighbours 3 Gd at 2.91–3.01 Å
Br ×1; neighbours 3 Gd at 2.87–3.15 Å
Br ×1; neighbours 3 Gd at 2.88–3.16 Å
O ×1; neighbours 1 O at 1.51 Å, 3 Gd at 2.25–2.48 Å
O ×1; neighbours 1 O at 1.51 Å, 3 Gd at 2.24–2.50 Å
O ×1; neighbours 1 O at 1.51 Å, 3 Gd at 2.38–2.47 Å
O ×1; neighbours 1 O at 1.51 Å, 3 Gd at 2.38–2.48 Å
O ×1; neighbours 1 Br at 1.95 Å, 3 Gd at 2.40–2.53 Å
O ×1; neighbours 1 Br at 1.96 Å, 3 Gd at 2.36–2.44 Å
O ×1; neighbours 1 O at 1.51 Å, 3 Gd at 2.29–2.49 Å
O ×1; neighbours 1 O at 1.51 Å, 3 Gd at 2.28–2.49 Å
O ×1; neighbours 1 Br at 2.08 Å, 3 Gd at 2.28–2.47 Å
O ×1; neighbours 1 Br at 2.19 Å, 3 Gd at 2.25–2.38 Å
O ×1; neighbours 1 O at 1.34 Å, 2 Gd at 2.44–2.46 Å
O ×1; neighbours 1 O at 1.34 Å, 2 Gd at 2.45–2.47 Å
O ×1; neighbours 3 Gd at 2.28–2.40 Å
O ×1; neighbours 3 Gd at 2.28–2.39 Å
O ×1; neighbours 1 O at 1.34 Å, 3 Gd at 2.44–3.18 Å
O ×1; neighbours 1 O at 1.34 Å, 3 Gd at 2.44–3.21 Å
O ×1; neighbours 1 O at 1.51 Å, 3 Gd at 2.36–2.50 Å
O ×1; neighbours 1 O at 1.51 Å, 3 Gd at 2.35–2.52 Å
O ×1; neighbours 1 O at 1.34 Å, 2 Gd at 2.43–2.47 Å
O ×1; neighbours 1 O at 1.34 Å, 2 Gd at 2.43–2.47 Å
O ×1; neighbours 1 O at 1.51 Å, 3 Gd at 2.27–2.72 Å
O ×1; neighbours 1 O at 1.51 Å, 3 Gd at 2.27–2.71 Å
O ×1; neighbours 3 Gd at 2.18–2.20 Å
O ×1; neighbours 3 Gd at 2.15–2.23 Å
O ×1; neighbours 1 O at 1.34 Å, 3 Gd at 2.54–2.79 Å
O ×1; neighbours 1 O at 1.34 Å, 3 Gd at 2.55–2.82 Å
O ×1; neighbours 1 O at 1.51 Å, 3 Gd at 2.35–2.54 Å
O ×1; neighbours 1 O at 1.51 Å, 3 Gd at 2.33–2.59 Å
O ×1; neighbours 3 Gd at 2.18–2.29 Å
O ×1; neighbours 3 Gd at 2.19–2.29 Å
O ×1; neighbours 1 O at 1.51 Å, 3 Gd at 2.28–2.58 Å
O ×1; neighbours 1 O at 1.51 Å, 3 Gd at 2.28–2.55 Å
O ×1; neighbours 4 Gd at 2.15–3.23 Å
O ×1; neighbours 3 Gd at 2.15–2.23 Å
O ×1; neighbours 1 O at 1.51 Å, 3 Gd at 2.33–2.42 Å
O ×1; neighbours 1 O at 1.51 Å, 3 Gd at 2.34–2.41 Å
Volume 454.3 Å³ per formula unit, formation energy -1387 kcal/mol

### Gd3Si2S8Br
Space group C2/c (No. 15), 56 atoms in the conventional cell
Cell: a = 15.427 Å, b = 7.498 Å, c = 10.691 Å, β = 99.08 °
Gd ×8; neighbours 8 S at 2.84–3.00 Å, 1 Br at 3.37 Å
Gd ×4; neighbours 8 S at 2.82–3.44 Å, 1 Br at 2.90 Å
Si ×8; neighbours 4 S at 2.10 Å
S ×8; neighbours 1 Si at 2.10 Å, 3 Gd at 2.82–3.00 Å
S ×8; neighbours 1 Si at 2.12 Å, 3 Gd at 2.85–2.94 Å
S ×8; neighbours 1 Si at 2.10 Å, 3 Gd at 2.84–3.44 Å
S ×8; neighbours 1 Si at 2.10 Å, 3 Gd at 2.82–2.94 Å
Br ×4; neighbours 3 Gd at 2.90–3.37 Å
Volume 305.3 Å³ per formula unit, formation energy -550 kcal/mol

### GeBr2
Space group P2_1/c (No. 14), 24 atoms in the conventional cell
Cell: a = 11.505 Å, b = 8.980 Å, c = 6.927 Å, β = 102.27 °
Ge ×4; neighbours 3 Br at 2.51–2.71 Å
Ge ×4; neighbours 3 Br at 2.48–2.65 Å
Br ×4; neighbours 1 Ge at 2.48 Å
Br ×4; neighbours 2 Ge at 2.59–2.71 Å
Br ×4; neighbours 1 Ge at 2.51 Å
Br ×4; neighbours 2 Ge at 2.55–2.65 Å
Volume 87.4 Å³ per formula unit, formation energy -40 kcal/mol

### GeBr2
Space group P4_2/mnm (No. 136), 6 atoms in the conventional cell
Cell: a = 6.620 Å, c = 4.069 Å
Ge ×2; neighbours 6 Br at 2.78 Å
Br ×4; neighbours 3 Ge at 2.78 Å
Volume 89.2 Å³ per formula unit, formation energy -36 kcal/mol

### KGeBr3
Space group Cm (No. 8), 10 atoms in the conventional cell
Cell: a = 8.439 Å, b = 7.443 Å, c = 5.575 Å, β = 94.32 °
K ×2; neighbours 7 Br at 3.36–3.83 Å
Ge ×2; neighbours 3 Br at 2.51–2.54 Å
Br ×4; neighbours 1 Ge at 2.51 Å, 2 K at 3.47–3.59 Å
Br ×2; neighbours 1 Ge at 2.54 Å, 3 K at 3.36–3.83 Å
Volume 174.6 Å³ per formula unit, formation energy -130 kcal/mol

### KGeBr3
Space group P2_1/m (No. 11), 10 atoms in the conventional cell
Cell: a = 5.889 Å, b = 7.265 Å, c = 7.760 Å, β = 106.08 °
K ×2; neighbours 9 Br at 3.32–3.87 Å
Ge ×2; neighbours 3 Br at 2.48 Å
Br ×4; neighbours 1 Ge at 2.48 Å, 3 K at 3.35–3.46 Å
Br ×2; neighbours 1 Ge at 2.48 Å, 3 K at 3.32–3.87 Å
Volume 159.5 Å³ per formula unit, formation energy -135 kcal/mol

### Ge2N3Br7
Space group P-1 (No. 2), 48 atoms in the conventional cell
Cell: a = 9.519 Å, b = 10.534 Å, c = 14.787 Å, α = 89.16 °, β = 88.44 °, γ = 84.84 °
Ge ×2; neighbours 1 N at 1.89 Å, 3 Br at 2.27 Å
Ge ×2; neighbours 1 N at 1.89 Å, 3 Br at 2.27 Å
Ge ×2; neighbours 4 Br at 2.25–2.28 Å
Ge ×2; neighbours 4 Br at 2.26–2.28 Å
Br ×2; neighbours 1 Ge at 2.27 Å
Br ×2; neighbours 1 Ge at 2.27 Å
Br ×2; neighbours 1 Ge at 2.27 Å
Br ×2; neighbours 1 Ge at 2.27 Å
Br ×2; neighbours 1 Ge at 2.27 Å
Br ×2; neighbours 1 Ge at 2.27 Å
Br ×2; neighbours 1 Ge at 2.25 Å
Br ×2; neighbours 1 Ge at 2.26 Å
Br ×2; neighbours 1 Ge at 2.27 Å
Br ×2; neighbours 1 Ge at 2.26 Å
Br ×2; neighbours 1 Ge at 2.27 Å
Br ×2; neighbours 1 Ge at 2.27 Å
Br ×2; neighbours 1 Ge at 2.28 Å
Br ×2; neighbours 1 Ge at 2.28 Å
N ×2; neighbours 1 N at 1.10 Å
N ×2; neighbours 1 N at 1.10 Å
N ×2; neighbours 1 N at 1.10 Å
N ×2; neighbours 1 N at 1.10 Å
N ×2; neighbours 1 Ge at 1.89 Å
N ×2; neighbours 1 Ge at 1.89 Å
Volume 369.0 Å³ per formula unit, formation energy -51 kcal/mol

### RbGeBr3
Space group P2_1/m (No. 11), 10 atoms in the conventional cell
Cell: a = 6.007 Å, b = 7.302 Å, c = 7.925 Å, β = 105.66 °
Rb ×2; neighbours 9 Br at 3.45–3.86 Å
Ge ×2; neighbours 3 Br at 2.47 Å
Br ×2; neighbours 1 Ge at 2.48 Å, 3 Rb at 3.45–3.86 Å
Br ×4; neighbours 1 Ge at 2.47 Å, 3 Rb at 3.47–3.52 Å
Volume 167.4 Å³ per formula unit, formation energy -138 kcal/mol